Crystal structures (computed, ±0.05 eV per atom)

### SnH4N6S6Cl6
Space group P2_1/c (No. 14), 46 atoms in the conventional cell
Cell: a = 6.790 Å, b = 12.547 Å, c = 11.484 Å, β = 121.92 °
Sn ×2 at 0.5000 0.5000 0.5000; neighbours 6 Cl at 2.42–2.44 Å
H ×4 at 0.4163 0.2756 0.8355; neighbours 1 N at 1.02 Å
H ×4 at 0.3318 0.3813 0.7178; neighbours 1 N at 1.01 Å
S ×4 at 0.9670 0.3422 0.9846; neighbours 1 N at 1.63 Å, 1 S at 2.17 Å
S ×4 at 0.6451 0.4255 0.9199; neighbours 2 N at 1.59–1.64 Å, 1 S at 2.17 Å
S ×4 at 0.8361 0.3228 0.1703; neighbours 2 N at 1.56–1.58 Å
N ×4 at 0.6637 0.4093 0.0666; neighbours 2 S at 1.58–1.64 Å
N ×4 at 0.9983 0.2849 0.1210; neighbours 2 S at 1.56–1.63 Å
N ×4 at 0.4339 0.3523 0.8144; neighbours 2 H at 1.01 Å, 1 S at 1.59 Å
Cl ×4 at 0.8505 0.4560 0.7179; neighbours 1 Sn at 2.44 Å
Cl ×4 at 0.3403 0.3257 0.4959; neighbours 1 Sn at 2.43 Å
Cl ×4 at 0.6704 0.4258 0.3785; neighbours 1 Sn at 2.42 Å
Volume 415.2 Å³ per formula unit, formation energy -3.43 eV per formula unit

### H4SbNCl6
Space group C2/c (No. 15), 48 atoms in the conventional cell
Cell: a = 11.928 Å, b = 6.202 Å, c = 11.880 Å, β = 100.15 °
Sb ×4 at 0.2500 0.2500 0.5000; neighbours 6 Cl at 2.36 Å
H ×8 at 0.0250 0.0007 0.8201; neighbours 1 N at 1.02 Å
H ×8 at 0.0667 0.1909 0.7363; neighbours 1 N at 1.03 Å
N ×4 at 0.0000 0.0963 0.7500; neighbours 4 H at 1.02 Å
Cl ×8 at 0.0796 0.6100 0.8910; neighbours 1 Sb at 2.37 Å
Cl ×8 at 0.1484 0.9371 0.5343; neighbours 1 Sb at 2.36 Å
Cl ×8 at 0.2061 0.4124 0.6678; neighbours 1 Sb at 2.37 Å
Volume 216.3 Å³ per formula unit, formation energy -9.40 eV per formula unit